## Relaxed crystal structures (computed, ±1.5 kcal/mol per atom)

VMn
Space group Pm-3m (No. 221), 2 atoms in the conventional cell
Cell: a = 2.886 Å
Mn ×1 at 0.0000 0.0000 0.0000; neighbours 8 V at 2.50 Å, 6 Mn at 2.89 Å
V ×1 at 0.5000 0.5000 0.5000; neighbours 8 Mn at 2.50 Å, 6 V at 2.89 Å
Volume 24.0 Å³ per formula unit, formation energy −11 kcal/mol
Same arrangement of atoms: YbPd, MgZr, CoGa, LuRh

Mo2NO7
Space group P1 (No. 1), 40 atoms in the conventional cell
Cell: a = 7.311 Å, b = 9.505 Å, c = 9.745 Å, α = 84.44 °, β = 73.05 °, γ = 74.52 °
Mo ×1 at 0.1509 0.5963 0.4167; neighbours 6 O at 1.70–2.36 Å
Mo ×1 at 0.7690 0.4061 0.5373; neighbours 6 O at 1.66–2.49 Å
Mo ×1 at 0.2534 0.3362 0.1650; neighbours 6 O at 1.69–2.32 Å
Mo ×1 at 0.5561 0.6172 0.8224; neighbours 4 O at 1.68–1.83 Å
Mo ×1 at 0.8237 0.5854 0.2429; neighbours 6 O at 1.67–2.38 Å
Mo ×1 at 0.0570 0.4989 0.7434; neighbours 6 O at 1.68–2.29 Å
Mo ×1 at 0.2144 0.2296 0.5056; neighbours 6 O at 1.69–2.47 Å
Mo ×1 at 0.7092 0.7979 0.5120; neighbours 6 O at 1.68–2.39 Å
N ×1 at 0.2315 0.9490 0.2514; neighbours 1 O at 1.08 Å
N ×1 at 0.1691 0.9415 0.6313; neighbours 1 O at 1.09 Å
N ×1 at 0.1097 0.9374 0.0476; neighbours 1 O at 1.14 Å
N ×1 at 0.8018 0.3033 0.1037; neighbours 1 O at 1.15 Å
O ×1 at 0.1154 0.0854 0.4803; neighbours 1 Mo at 1.78 Å
O ×1 at 0.8147 0.9240 0.5442; neighbours 1 Mo at 1.68 Å
O ×1 at 0.6979 0.2685 0.4935; neighbours 1 Mo at 1.66 Å
O ×1 at 0.2235 0.7429 0.4467; neighbours 1 Mo at 1.70 Å
O ×1 at 0.7277 0.3792 0.2007; neighbours 1 N at 1.15 Å, 1 Mo at 2.36 Å
O ×1 at 0.1414 0.6445 0.7620; neighbours 1 Mo at 1.70 Å
O ×1 at 0.3118 0.5257 0.2544; neighbours 2 Mo at 1.74–2.26 Å
O ×1 at 0.5562 0.4701 0.7231; neighbours 2 Mo at 1.78–2.03 Å
O ×1 at 0.3578 0.1459 0.6121; neighbours 1 Mo at 1.69 Å
O ×1 at 0.5470 0.8893 0.4200; neighbours 1 Mo at 1.70 Å
O ×1 at 0.9662 0.3259 0.6478; neighbours 3 Mo at 1.99–2.29 Å
O ×1 at 0.9317 0.7151 0.3313; neighbours 3 Mo at 2.00–2.07 Å
O ×1 at 0.3733 0.2457 0.3218; neighbours 2 Mo at 1.85–1.99 Å
O ×1 at 0.5320 0.7802 0.7059; neighbours 2 Mo at 1.83–1.98 Å
O ×1 at 0.9463 0.9416 0.0756; neighbours 1 N at 1.14 Å
O ×1 at 0.1576 0.1925 0.1512; neighbours 1 Mo at 1.72 Å
O ×1 at 0.1627 0.3617 0.8399; neighbours 1 Mo at 1.68 Å
O ×1 at 0.6853 0.7025 0.1508; neighbours 1 Mo at 1.67 Å
O ×1 at 0.2463 0.4481 0.5448; neighbours 3 Mo at 1.92–2.23 Å
O ×1 at 0.6507 0.5843 0.4407; neighbours 3 Mo at 1.97–2.39 Å
O ×1 at 0.0660 0.4941 0.1100; neighbours 2 Mo at 1.90 Å
O ×1 at 0.7853 0.5609 0.8740; neighbours 2 Mo at 1.82–1.99 Å
O ×1 at 0.0106 0.4127 0.3763; neighbours 5 Mo at 2.00–2.47 Å
O ×1 at 0.8957 0.6093 0.5855; neighbours 4 Mo at 2.08–2.49 Å
O ×1 at 0.4612 0.3203 0.0270; neighbours 1 Mo at 1.69 Å
O ×1 at 0.3663 0.6514 0.9716; neighbours 1 Mo at 1.68 Å
O ×1 at 0.0342 0.9416 0.7163; neighbours 1 N at 1.09 Å
O ×1 at 0.3892 0.9377 0.2133; neighbours 1 N at 1.08 Å
Volume 156.0 Å³ per formula unit, formation energy −313 kcal/mol

TmZrOs2
Space group Fm-3m (No. 225), 16 atoms in the conventional cell
Cell: a = 6.585 Å
Tm ×4 at 0.5000 0.0000 0.5000; neighbours 8 Os at 2.85 Å, 6 Zr at 3.29 Å, 12 Tm at 4.66 Å
Zr ×4 at 0.5000 0.5000 0.5000; neighbours 8 Os at 2.85 Å, 6 Tm at 3.29 Å
Os ×8 at 0.7500 0.2500 0.2500; neighbours 4 Zr at 2.85 Å, 4 Tm at 2.85 Å, 6 Os at 3.29 Å
Volume 71.4 Å³ per formula unit, formation energy −32 kcal/mol
Same arrangement of atoms: PmAg2In, YThRu2, PaRu2Zn, PaV2Al

Na3BiP4O14
Space group P-1 (No. 2), 44 atoms in the conventional cell
Cell: a = 6.582 Å, b = 10.056 Å, c = 10.317 Å, α = 74.70 °, β = 74.22 °, γ = 76.59 °
Na ×2 at 0.5550 0.7568 0.8879; neighbours 6 O at 2.31–2.97 Å
Na ×2 at 0.8559 0.8983 0.4497; neighbours 6 O at 2.17–2.80 Å
Na ×2 at 0.6161 0.6100 0.5683; neighbours 5 O at 2.26–2.44 Å
Bi ×2 at 0.0728 0.2466 0.8959; neighbours 6 O at 2.15–2.62 Å
P ×2 at 0.8031 0.0420 0.8750; neighbours 4 O at 1.49–1.63 Å
P ×2 at 0.2691 0.5480 0.8818; neighbours 4 O at 1.48–1.63 Å
P ×2 at 0.5631 0.0969 0.6625; neighbours 4 O at 1.48–1.59 Å
P ×2 at 0.0501 0.5925 0.6595; neighbours 4 O at 1.47–1.58 Å
O ×2 at 0.8162 0.3918 0.9884; neighbours 1 P at 1.53 Å, 1 Bi at 2.15 Å, 1 Na at 2.97 Å
O ×2 at 0.7891 0.8857 0.9267; neighbours 1 P at 1.54 Å, 1 Bi at 2.24 Å, 1 Na at 2.40 Å
O ×2 at 0.2305 0.8821 0.0097; neighbours 1 P at 1.52 Å, 1 Na at 2.42 Å, 1 Bi at 2.47 Å
O ×2 at 0.2799 0.3897 0.9178; neighbours 1 P at 1.53 Å, 1 Bi at 2.29 Å, 1 Na at 2.50 Å
O ×2 at 0.0019 0.0727 0.7695; neighbours 1 P at 1.49 Å, 1 Na at 2.17 Å, 1 Bi at 2.62 Å
O ×2 at 0.4697 0.5965 0.7958; neighbours 1 P at 1.48 Å, 2 Na at 2.26–2.31 Å
O ×2 at 0.5974 0.1083 0.8058; neighbours 2 P at 1.59–1.63 Å
O ×2 at 0.8782 0.7028 0.6137; neighbours 1 P at 1.47 Å, 2 Na at 2.23–2.34 Å
O ×2 at 0.5249 0.9465 0.6770; neighbours 1 P at 1.55 Å, 2 Na at 2.51–2.80 Å
O ×2 at 0.0789 0.6164 0.7982; neighbours 2 P at 1.58–1.63 Å
O ×2 at 0.3823 0.2092 0.6304; neighbours 1 P at 1.48 Å, 2 Na at 2.35–2.50 Å
O ×2 at 0.0146 0.4411 0.6814; neighbours 1 P at 1.54 Å, 1 Bi at 2.59 Å
O ×2 at 0.7731 0.0859 0.5564; neighbours 1 P at 1.51 Å, 2 Na at 2.32–2.47 Å
O ×2 at 0.7312 0.4283 0.4410; neighbours 1 P at 1.53 Å, 2 Na at 2.39–2.44 Å
Volume 312.2 Å³ per formula unit, formation energy −1083 kcal/mol

CoO4
Space group P2_1/m (No. 11), 10 atoms in the conventional cell
Cell: a = 4.600 Å, b = 5.593 Å, c = 4.795 Å, β = 91.48 °
Co ×2 at 0.6430 0.7500 0.8245; neighbours 4 O at 1.63 Å
O ×4 at 0.7517 0.5079 0.6702; neighbours 1 Co at 1.63 Å
O ×2 at 0.2886 0.7500 0.8281; neighbours 1 Co at 1.63 Å
O ×2 at 0.7600 0.7500 0.1489; neighbours 1 Co at 1.63 Å
Volume 61.7 Å³ per formula unit, formation energy 39 kcal/mol

Al3H8P2O14
Space group P-1 (No. 2), 54 atoms in the conventional cell
Cell: a = 7.260 Å, b = 7.691 Å, c = 9.983 Å, α = 69.44 °, β = 70.20 °, γ = 65.61 °
Al ×2 at 0.7315 0.8231 0.2581; neighbours 6 O at 1.81–2.03 Å
Al ×2 at 0.2421 0.8216 0.7295; neighbours 6 O at 1.85–1.96 Å
Al ×2 at 0.7693 0.5001 0.7467; neighbours 6 O at 1.85–1.99 Å
P ×2 at 0.6545 0.5967 0.0529; neighbours 4 O at 1.49–1.59 Å
P ×2 at 0.1692 0.6076 0.5430; neighbours 4 O at 1.53 Å
H ×2 at 0.8704 0.0626 0.7402; neighbours 1 O at 0.97 Å
H ×2 at 0.8540 0.8498 0.8041; neighbours 1 O at 0.97 Å
H ×2 at 0.3610 0.8764 0.4061; neighbours 1 O at 0.98 Å
H ×2 at 0.4100 0.0758 0.3271; neighbours 1 O at 0.98 Å
H ×2 at 0.8271 0.8471 0.4649; neighbours 1 O at 0.96 Å
H ×2 at 0.3309 0.8582 0.9406; neighbours 1 O at 0.96 Å
H ×2 at 0.0482 0.7805 0.0802; neighbours 1 O at 0.96 Å
H ×2 at 0.5667 0.7002 0.5774; neighbours 1 O at 0.97 Å
O ×2 at 0.9382 0.6402 0.6129; neighbours 1 P at 1.53 Å, 1 Al at 1.85 Å
O ×2 at 0.2067 0.6465 0.3768; neighbours 1 P at 1.53 Å, 1 Al at 1.87 Å
O ×2 at 0.7203 0.6407 0.8879; neighbours 1 P at 1.51 Å, 1 Al at 1.92 Å
O ×2 at 0.9382 0.9280 0.7899; neighbours 2 H at 0.97 Å, 1 Al at 1.96 Å
O ×2 at 0.7611 0.9294 0.3843; neighbours 1 H at 0.96 Å, 2 Al at 1.83–1.85 Å
O ×2 at 0.2563 0.9344 0.8643; neighbours 1 H at 0.96 Å, 2 Al at 1.86–1.89 Å
O ×2 at 0.6986 0.6020 0.3943; neighbours 1 P at 1.53 Å, 1 Al at 1.81 Å
O ×2 at 0.6598 0.7736 0.0980; neighbours 1 P at 1.59 Å, 1 Al at 2.03 Å
O ×2 at 0.0068 0.6995 0.1757; neighbours 1 H at 0.96 Å, 2 Al at 1.86–1.89 Å
O ×2 at 0.4311 0.9477 0.3138; neighbours 2 H at 0.98 Å, 1 Al at 1.95 Å
O ×2 at 0.2134 0.5964 0.8705; neighbours 1 P at 1.49 Å, 1 Al at 1.85 Å
O ×2 at 0.5388 0.7076 0.6777; neighbours 1 H at 0.97 Å, 2 Al at 1.90 Å
O ×2 at 0.2297 0.7589 0.5699; neighbours 1 P at 1.53 Å, 1 Al at 1.86 Å
O ×2 at 0.4201 0.6389 0.1056; neighbours 1 P at 1.53 Å, 1 Al at 1.99 Å
Volume 231.4 Å³ per formula unit, formation energy −1318 kcal/mol

Hf2RuCo
Space group P4/mmm (No. 123), 4 atoms in the conventional cell
Cell: a = 4.518 Å, c = 3.189 Å
Hf ×2 at 0.0000 0.5000 0.5000; neighbours 4 Ru at 2.77 Å, 4 Co at 2.77 Å, 6 Hf at 3.19 Å
Co ×1 at 0.0000 0.0000 0.0000; neighbours 8 Hf at 2.77 Å, 2 Co at 3.19 Å, 4 Ru at 3.19 Å
Ru ×1 at 0.5000 0.5000 0.0000; neighbours 8 Hf at 2.77 Å, 2 Ru at 3.19 Å, 4 Co at 3.19 Å
Volume 65.1 Å³ per formula unit, formation energy −56 kcal/mol
Same arrangement of atoms: Sc2OsIr, Mg2IrCd, Zr2TcFe, Pd2CdTl

ThCrSb3
Space group Pbcm (No. 57), 20 atoms in the conventional cell
Cell: a = 12.900 Å, b = 6.220 Å, c = 6.088 Å
Th ×4 at 0.6907 0.0070 0.2500; neighbours 9 Sb at 3.21–3.29 Å, 2 Cr at 3.58 Å, 4 Th at 4.29–4.41 Å
Cr ×4 at 0.0913 0.2500 0.0000; neighbours 6 Sb at 2.69–2.79 Å, 2 Cr at 3.04 Å, 2 Th at 3.58 Å
Sb ×4 at 0.4981 0.2500 0.0000; neighbours 4 Sb at 3.04–3.11 Å, 4 Th at 3.28 Å
Sb ×4 at 0.9349 0.1039 0.2500; neighbours 4 Cr at 2.69 Å, 1 Th at 3.21 Å, 1 Sb at 3.30 Å
Sb ×4 at 0.7697 0.5100 0.2500; neighbours 2 Cr at 2.79 Å, 4 Th at 3.21–3.29 Å, 1 Sb at 3.30 Å
Volume 122.1 Å³ per formula unit, formation energy −62 kcal/mol